# Ternary fluorides from GaF3 and fluorides of the alkali metals (computed, machine-learned potential, ±7 kJ/mol)

Li: reaction 3 LiF + GaF3 = Li3GaF6; reaction energy per formula unit formed -31 kJ/mol. Na: reaction 3 NaF + GaF3 = Na3GaF6; reaction energy per formula unit formed -2 kJ/mol. K: reaction 3 KF + GaF3 = K3GaF6; reaction energy per formula unit formed -111 kJ/mol. Rb: reaction 3 RbF + GaF3 = Rb3GaF6; reaction energy per formula unit formed -137 kJ/mol. Cs: reaction 3 CsF + GaF3 = Cs3GaF6; reaction energy per formula unit formed -156 kJ/mol.

# Ternary fluorides from InF3 and fluorides of the alkali metals (±1.7 kcal/mol)

- Na: reaction 3 NaF + InF3 ⟶ Na3InF6, reaction energy per formula unit formed -12 kcal/mol
- K: reaction 3 KF + InF3 ⟶ K3InF6, reaction energy per formula unit formed -27 kcal/mol
- Rb: reaction 3 RbF + InF3 ⟶ Rb3InF6, reaction energy per formula unit formed -21 kcal/mol
- Cs: reaction 3 CsF + InF3 ⟶ Cs3InF6, reaction energy per formula unit formed -28 kcal/mol

# Ternary fluorides from SbF5 and fluorides of the alkali metals (±0.06 eV)

| element | reaction | reaction energy per formula unit formed (eV) |
| --- | --- | --- |
| Li | LiF + SbF5 = LiSbF6 | −1.26 |
| Na | NaF + SbF5 = NaSbF6 | −1.54 |
| K | KF + SbF5 = KSbF6 | −2.01 |
| Rb | RbF + SbF5 = RbSbF6 | −2.23 |
| Cs | CsF + SbF5 = CsSbF6 | −2.38 |

# Ternary oxides from Sb2O5 and oxides of the alkali metals (±0.13 eV)

element,reaction,energy per formula unit of product (eV),change in volume (%)
Li,3 Li2O + Sb2O5 -> 2 Li3SbO4,-2.32,-0.9
Na,3 Na2O + Sb2O5 -> 2 Na3SbO4,-3.61,-5.6
K,3 K2O + Sb2O5 -> 2 K3SbO4,-3.50,-6.2
Cs,3 Cs2O + Sb2O5 -> 2 Cs3SbO4,-3.93,8.8